Isostructural Cs2RLaCl6, R = Li, Na, K and Rb, Fm-3m (No. 225) (calculated, ±3 kJ/mol per atom)

compound    a (Å)   volume per formula unit (Å³)  energy of formation (kJ/mol)
Cs2LiLaCl6  10.584  296.4                         -2387
Cs2NaLaCl6  10.883  322.3                         -2387
Cs2KLaCl6   11.344  364.9                         -2380
Cs2RbLaCl6  11.579  388.1                         -2358